Crystal structures of Zn2V2O7 (computed, machine-learned potential, ±7 meV/atom)

a) C2/m, 134.2 Å³ per formula unit, relative energy 22 meV/atom
   V: 5 O at 1.69–2.56 Å
   Zn: 4 O at 2.00–2.05 Å
   O: 2 V at 1.74–2.56 Å, 2 Zn at 2.05 Å
   O: 1 V at 1.69 Å, 1 Zn at 2.00 Å
   O: 2 V at 1.75 Å

b) C2/c, 144.7 Å³ per formula unit, relative energy 0 meV/atom
   V: 4 O at 1.66–1.77 Å
   Zn: 5 O at 1.96–2.09 Å
   O: 1 V at 1.66 Å, 1 Zn at 1.96 Å
   O: 1 V at 1.71 Å, 2 Zn at 2.02–2.07 Å
   O: 2 V at 1.77 Å
   O: 1 V at 1.72 Å, 2 Zn at 1.99–2.09 Å

c) P-1, 141.0 Å³ per formula unit, relative energy 7 meV/atom
   V: 4 O at 1.65–1.76 Å
   Zn: 5 O at 1.98–2.08 Å
   O: 1 V at 1.72 Å, 2 Zn at 2.01–2.08 Å
   O: 1 V at 1.72 Å, 2 Zn at 2.04–2.07 Å
   O: 1 V at 1.65 Å, 1 Zn at 1.98 Å
   O: 2 V at 1.76 Å

* * *

Crystal structures of Mg6ZnVO8 (±2 kcal/mol)

a) P4/mmm, 149.9 Å³ per formula unit, relative energy 0.4 kcal/mol
   Mg: 6 O at 2.10–2.12 Å
   V: 6 O at 2.11–2.12 Å
   Zn: 6 O at 2.09–2.11 Å
   O: 0 to 2 Zn at 2.09–2.11 Å, 4 to 6 Mg at 2.10–2.12 Å, 0 to 2 V at 2.11–2.12 Å

b) P4/mmm, 149.8 Å³ per formula unit, relative energy 0.0 kcal/mol
   Mg: 6 O at 2.07–2.12 Å
   V: 6 O at 2.11–2.14 Å
   Zn: 6 O at 2.11–2.12 Å
   O: 2 to 6 Mg at 2.07–2.12 Å, 0 to 2 Zn at 2.11–2.12 Å, 0 to 2 V at 2.11–2.14 Å

* * *

Crystal structures of Mg14VZn (±7 meV/atom)

A) Amm2, 341.5 Å³ per formula unit, relative energy 0 meV/atom
   Mg: 8 to 12 Mg at 3.03–3.22 Å, 0 to 2 V at 2.98–3.17 Å, 0 to 2 Zn at 2.98–3.14 Å
   V: 10 Mg at 2.98–3.17 Å, 2 Zn at 3.13 Å
   Zn: 10 Mg at 2.98–3.14 Å, 2 V at 3.13 Å

B) P-6m2, 341.6 Å³ per formula unit, relative energy 1 meV/atom
   Mg: 10 to 12 Mg at 3.04–3.23 Å, 0 to 2 Zn at 3.06–3.14 Å, 0 to 2 V at 3.06–3.14 Å
   V: 12 Mg at 3.06–3.14 Å
   Zn: 12 Mg at 3.06–3.14 Å